## Crystal structure (computed, ±0.7 kcal/mol per atom)

SrPrEuSbO6
Space group F-43m (No. 216), 40 atoms in the conventional cell
Cell: a = 8.443 Å
Sr ×4 at 0.2500 0.2500 0.7500
Pr ×4 at 0.0000 0.5000 0.0000
Eu ×4 at 0.2500 0.7500 0.7500
Sb ×4 at 0.5000 0.0000 0.5000
O ×24 at 0.2679 0.0000 0.5000
Volume 150.4 Å³ per formula unit, formation energy −658 kcal/mol
Same arrangement of atoms: KCaGdWO6, NaBaLaSeO6, SrNiNdSbO6, BaCaCuBiO6